# Reactions of solids, 0 K (calculated, machine-learned potential)

4 GaF3 + 3 HfBr4 -> 4 GaBr3 + 3 HfF4   -6.74 ± 0.2 eV
ZrS2 + HfI4 -> ZrI4 + HfS2   -0.13 ± 0.18 eV
2 Li2Se + ZrF4 -> 4 LiF + ZrSe2   -1.65 ± 0.3 eV
4 LiF + ZrCl4 -> 4 LiCl + ZrF4   -0.94 ± 0.09 eV


2 Li3N + 3 BeCl2 → 6 LiCl + Be3N2
Formation energies (kcal/mol): Li3N −40; BeCl2 −120; LiCl −98; Be3N2 −144.
ΔE = 6×(−98) + 1×(−144) − 2×(−40) − 3×(−120) = −292 ± 13 kcal/mol

Sc2Se3 + Lu2Te3 → Sc2Te3 + Lu2Se3
Formation energies (kcal/mol): Sc2Se3 −227; Lu2Te3 −182; Sc2Te3 −165; Lu2Se3 −244.
ΔE = 1×(−165) + 1×(−244) − 1×(−227) − 1×(−182) = 0 ± 7 kcal/mol

2 ScCl3 + Lu2S3 → Sc2S3 + 2 LuCl3
Formation energies (kcal/mol): ScCl3 −227; Lu2S3 −270; Sc2S3 −255; LuCl3 −228.
ΔE = 1×(−255) + 2×(−228) − 2×(−227) − 1×(−270) = 13 ± 7 kcal/mol


2 SrTe + HfI4 → 2 SrI2 + HfTe2   -35 ± 6 kcal/mol
2 Na3N + 3 ZnF2 → 6 NaF + Zn3N2   -316 ± 13 kcal/mol
3 Rb2Se + 2 GaCl3 → 6 RbCl + Ga2Se3   -202 ± 12 kcal/mol
MgCl2 + CdO → MgO + CdCl2   -23 ± 1.9 kcal/mol
Gd2O3 + Lu2S3 → Gd2S3 + Lu2O3   -25 ± 5 kcal/mol
4 GaF3 + 3 HfSe2 → 2 Ga2Se3 + 3 HfF4   -159 ± 17 kcal/mol